## Reactions of solids, 0 K (calculated, from a machine-learned potential)

2 K2O + 5 ZrO2 ⟶ K4Zr5O12   -3.63 ± 0.3 eV
3 MnO2 + TeO2 ⟶ Mn3TeO8   0.34 ± 0.4 eV
3 B2O3 + Dy2O3 ⟶ 2 DyB3O6   -2.73 ± 0.3 eV
P2O5 + 2 BeO ⟶ Be2P2O7   -1.66 ± 0.18 eV
4 Li2O + ZrO2 ⟶ Li8ZrO6   -0.64 ± 0.2 eV
7 ThSe2 + Rb2Se ⟶ Rb2Th7Se15   -1.05 ± 0.7 eV